## Relaxed crystal structures (calculated, ±3 kJ/mol per atom)

### AgCuIn2Se4
Space group I-4 (No. 82), 16 atoms in the conventional cell
Cell: a = 5.903 Å, c = 11.734 Å
In ×2; neighbours 4 Se at 2.58 Å
In ×2; neighbours 4 Se at 2.59 Å
Cu ×2; neighbours 4 Se at 2.43 Å
Ag ×2; neighbours 4 Se at 2.62 Å
Se ×8; neighbours 1 Cu at 2.43 Å, 2 In at 2.58 Å, 1 Ag at 2.62 Å
Volume 204.4 Å³ per formula unit, formation energy −425 kJ/mol

### NaZnHfPS2O12
Space group Cc (No. 9), 216 atoms in the conventional cell
Cell: a = 15.068 Å, b = 8.694 Å, c = 22.148 Å, β = 90.24 °
Na ×4; neighbours 6 O at 2.28–2.69 Å
Na ×4; neighbours 6 O at 2.29–2.67 Å
Na ×4; neighbours 6 O at 2.27–2.63 Å
Hf ×4; neighbours 6 O at 1.98–2.11 Å
Hf ×4; neighbours 6 O at 1.99–2.11 Å
Hf ×4; neighbours 6 O at 1.95–2.16 Å
Zn ×4; neighbours 6 O at 1.91–2.19 Å
Zn ×4; neighbours 6 O at 1.92–2.23 Å
Zn ×4; neighbours 6 O at 1.93–2.34 Å
P ×4; neighbours 4 O at 1.49–1.56 Å
P ×4; neighbours 4 O at 1.49–1.57 Å
P ×4; neighbours 4 O at 1.50–1.56 Å
S ×4; neighbours 4 O at 1.44–1.49 Å
S ×4; neighbours 4 O at 1.44–1.50 Å
S ×4; neighbours 4 O at 1.44–1.49 Å
S ×4; neighbours 4 O at 1.44–1.50 Å
S ×4; neighbours 4 O at 1.44–1.50 Å
S ×4; neighbours 4 O at 1.44–1.50 Å
O ×4; neighbours 1 P at 1.56 Å, 1 Hf at 1.98 Å
O ×4; neighbours 1 S at 1.49 Å, 1 Hf at 2.07 Å
O ×4; neighbours 1 S at 1.49 Å, 1 Hf at 2.06 Å
O ×4; neighbours 1 P at 1.49 Å, 1 Zn at 1.91 Å
O ×4; neighbours 1 S at 1.44 Å, 1 Zn at 2.12 Å
O ×4; neighbours 1 S at 1.44 Å, 1 Zn at 2.07 Å
O ×4; neighbours 1 S at 1.49 Å, 1 Hf at 2.07 Å
O ×4; neighbours 1 S at 1.49 Å, 1 Hf at 2.06 Å
O ×4; neighbours 1 P at 1.56 Å, 1 Hf at 1.99 Å
O ×4; neighbours 1 S at 1.44 Å, 1 Zn at 2.07 Å
O ×4; neighbours 1 P at 1.49 Å, 1 Zn at 1.92 Å
O ×4; neighbours 1 S at 1.44 Å, 1 Zn at 2.09 Å
O ×4; neighbours 1 S at 1.48 Å, 1 Hf at 2.12 Å
O ×4; neighbours 1 S at 1.49 Å, 1 Hf at 2.06 Å
O ×4; neighbours 1 P at 1.56 Å, 1 Hf at 1.95 Å
O ×4; neighbours 1 S at 1.44 Å, 1 Zn at 2.04 Å
O ×4; neighbours 1 P at 1.50 Å, 1 Zn at 1.93 Å
O ×4; neighbours 1 S at 1.44 Å, 1 Zn at 2.10 Å
O ×4; neighbours 1 S at 1.50 Å, 1 Hf at 2.11 Å, 1 Na at 2.55 Å
O ×4; neighbours 1 P at 1.55 Å, 1 Hf at 2.06 Å, 1 Na at 2.44 Å
O ×4; neighbours 1 S at 1.50 Å, 1 Hf at 2.09 Å, 1 Na at 2.69 Å
O ×4; neighbours 1 S at 1.45 Å, 1 Zn at 2.17 Å, 1 Na at 2.40 Å
O ×4; neighbours 1 S at 1.44 Å, 1 Zn at 2.19 Å, 1 Na at 2.47 Å
O ×4; neighbours 1 P at 1.51 Å, 1 Zn at 1.99 Å, 1 Na at 2.28 Å
O ×4; neighbours 1 P at 1.56 Å, 1 Hf at 2.05 Å, 1 Na at 2.44 Å
O ×4; neighbours 1 S at 1.50 Å, 1 Hf at 2.10 Å, 1 Na at 2.57 Å
O ×4; neighbours 1 S at 1.49 Å, 1 Hf at 2.11 Å, 1 Na at 2.67 Å
O ×4; neighbours 1 S at 1.44 Å, 1 Zn at 2.15 Å, 1 Na at 2.49 Å
O ×4; neighbours 1 S at 1.44 Å, 1 Zn at 2.23 Å, 1 Na at 2.38 Å
O ×4; neighbours 1 P at 1.50 Å, 1 Zn at 1.97 Å, 1 Na at 2.29 Å
O ×4; neighbours 1 S at 1.49 Å, 1 Hf at 2.16 Å, 1 Na at 2.58 Å
O ×4; neighbours 1 P at 1.57 Å, 1 Hf at 2.00 Å, 1 Na at 2.48 Å
O ×4; neighbours 1 S at 1.50 Å, 1 Hf at 2.10 Å, 1 Na at 2.63 Å
O ×4; neighbours 1 P at 1.51 Å, 1 Zn at 1.97 Å, 1 Na at 2.27 Å
O ×4; neighbours 1 S at 1.45 Å, 1 Zn at 2.12 Å, 1 Na at 2.49 Å
O ×4; neighbours 1 S at 1.44 Å, 1 Zn at 2.34 Å, 1 Na at 2.37 Å
Volume 241.8 Å³ per formula unit, formation energy −3968 kJ/mol